## Crystal structures (computed, ±0.05 eV/atom)

### BSiO3
Space group P1 (No. 1), 5 atoms in the conventional cell
Cell: a = 4.533 Å, b = 4.547 Å, c = 4.576 Å, α = 62.34 °, β = 62.42 °, γ = 62.66 °
Si ×1 at 0.1908 0.1909 0.1929; neighbours 3 O at 1.63 Å
B ×1 at 0.5766 0.5766 0.5762; neighbours 3 O at 1.36 Å
O ×1 at 0.3205 0.8901 0.5223; neighbours 1 B at 1.36 Å, 1 Si at 1.63 Å
O ×1 at 0.5225 0.3202 0.8893; neighbours 1 B at 1.36 Å, 1 Si at 1.63 Å
O ×1 at 0.8895 0.5221 0.3193; neighbours 1 B at 1.36 Å, 1 Si at 1.63 Å
Volume 70.4 Å³ per formula unit, formation energy -2.283 eV/atom

### Na4CuAs2O8
Space group P-1 (No. 2), 15 atoms in the conventional cell
Cell: a = 4.840 Å, b = 5.828 Å, c = 6.920 Å, α = 98.06 °, β = 90.83 °, γ = 105.90 °
Na ×2 at 0.2882 0.5726 0.1690; neighbours 6 O at 2.25–2.66 Å
Na ×2 at 0.1629 0.2604 0.5761; neighbours 6 O at 2.35–2.76 Å
Cu ×1 at 0.0000 0.0000 0.0000; neighbours 4 O at 1.94 Å
As ×2 at 0.3995 0.8044 0.7336; neighbours 4 O at 1.67–1.71 Å
O ×2 at 0.6870 0.2726 0.5058; neighbours 1 As at 1.67 Å, 4 Na at 2.29–2.76 Å
O ×2 at 0.2374 0.1488 0.2388; neighbours 1 As at 1.71 Å, 1 Cu at 1.95 Å, 2 Na at 2.39–2.53 Å
O ×2 at 0.2336 0.5700 0.8449; neighbours 1 As at 1.68 Å, 4 Na at 2.25–2.66 Å
O ×2 at 0.6797 0.9389 0.1688; neighbours 1 As at 1.70 Å, 1 Cu at 1.94 Å, 2 Na at 2.44–2.46 Å
Volume 185.6 Å³ per formula unit, formation energy -1.789 eV/atom

### MgMn2V2O7
Space group P1 (No. 1), 12 atoms in the conventional cell
Cell: a = 5.225 Å, b = 5.554 Å, c = 5.626 Å, α = 112.30 °, β = 97.28 °, γ = 99.60 °
Mg ×1 at 0.5215 0.2875 0.7075; neighbours 5 O at 2.02–2.06 Å
Mn ×1 at 0.9649 0.8374 0.2229; neighbours 5 O at 2.09–2.22 Å
Mn ×1 at 0.0041 0.1648 0.8382; neighbours 6 O at 2.08–2.21 Å
V ×1 at 0.6023 0.2375 0.2290; neighbours 5 O at 1.79–2.06 Å
V ×1 at 0.3775 0.7491 0.7499; neighbours 5 O at 1.74–2.15 Å
O ×1 at 0.2374 0.9359 0.5801; neighbours 1 V at 1.83 Å, 1 Mg at 2.06 Å, 2 Mn at 2.13–2.19 Å
O ×1 at 0.7720 0.4328 0.0659; neighbours 1 V at 1.86 Å, 1 Mg at 2.04 Å, 2 Mn at 2.09–2.21 Å
O ×1 at 0.7694 0.1299 0.4697; neighbours 1 V at 1.86 Å, 1 Mg at 2.04 Å, 2 Mn at 2.19 Å
O ×1 at 0.2563 0.5085 0.8609; neighbours 1 V at 1.74 Å, 1 Mg at 2.06 Å, 1 Mn at 2.08 Å
O ×1 at 0.5092 0.5060 0.4906; neighbours 2 V at 1.84–1.87 Å, 1 Mg at 2.02 Å
O ×1 at 0.7140 0.9327 0.9460; neighbours 2 V at 1.84–2.06 Å, 2 Mn at 2.12–2.18 Å
O ×1 at 0.2714 0.0398 0.0774; neighbours 2 V at 1.79–2.15 Å, 2 Mn at 2.19–2.22 Å
Volume 145.7 Å³ per formula unit, formation energy -2.356 eV/atom

### Sr3CaCl4F4
Space group P4mm (No. 99), 12 atoms in the conventional cell
Cell: a = 4.038 Å, c = 13.771 Å
Sr ×1 at 0.0000 0.0000 0.9005; neighbours 4 F at 2.46 Å, 5 Cl at 3.06–3.12 Å
Sr ×1 at 0.5000 0.5000 0.1063; neighbours 4 F at 2.47 Å, 5 Cl at 3.02–3.06 Å
Sr ×1 at 0.5000 0.5000 0.5958; neighbours 4 F at 2.47 Å, 6 Cl at 3.05–3.72 Å
Ca ×1 at 0.0000 0.0000 0.4020; neighbours 4 F at 2.38 Å, 5 Cl at 2.98–3.04 Å
Cl ×1 at 0.0000 0.0000 0.1853; neighbours 1 Ca at 2.98 Å, 4 Sr at 3.06 Å
Cl ×1 at 0.0000 0.0000 0.6736; neighbours 5 Sr at 3.05–3.12 Å
Cl ×1 at 0.5000 0.5000 0.3255; neighbours 2 Sr at 3.02–3.72 Å, 4 Ca at 3.04 Å
Cl ×1 at 0.5000 0.5000 0.8201; neighbours 5 Sr at 3.06–3.09 Å
F ×2 at 0.0000 0.5000 0.0026; neighbours 4 Sr at 2.46 Å
F ×2 at 0.0000 0.5000 0.4929; neighbours 2 Ca at 2.38 Å, 2 Sr at 2.47 Å
Volume 224.5 Å³ per formula unit, formation energy -3.604 eV/atom

### GaH5CAsNO5
Space group P2_1/c (No. 14), 56 atoms in the conventional cell
Cell: a = 4.601 Å, b = 6.110 Å, c = 18.765 Å, β = 94.80 °
Ga ×4 at 0.9959 0.8459 0.7469; neighbours 6 O at 1.92–2.01 Å
As ×4 at 0.5052 0.0901 0.8443; neighbours 4 O at 1.65–1.71 Å
H ×4 at 0.0862 0.1096 0.0616; neighbours 1 N at 1.05 Å
H ×4 at 0.8394 0.2773 0.0919; neighbours 1 N at 1.03 Å
H ×4 at 0.7825 0.1747 0.0083; neighbours 1 N at 1.04 Å
H ×4 at 0.2495 0.4830 0.0594; neighbours 1 C at 1.09 Å
H ×4 at 0.2315 0.3423 0.9759; neighbours 1 C at 1.09 Å
C ×4 at 0.1037 0.4141 0.0164; neighbours 2 H at 1.09 Å, 1 N at 1.48 Å, 1 C at 1.51 Å
N ×4 at 0.9377 0.2348 0.0468; neighbours 3 H at 1.03–1.05 Å, 1 C at 1.48 Å
O ×4 at 0.6267 0.0697 0.9295; neighbours 1 As at 1.65 Å
O ×4 at 0.3113 0.8645 0.8206; neighbours 1 As at 1.68 Å, 1 Ga at 1.92 Å
O ×4 at 0.3160 0.3216 0.8270; neighbours 1 As at 1.68 Å, 1 Ga at 1.92 Å
O ×4 at 0.7977 0.0930 0.7939; neighbours 1 As at 1.71 Å, 2 Ga at 2.00 Å
O ×4 at 0.1372 0.0993 0.6928; neighbours 2 Ga at 1.99–2.01 Å
Volume 131.4 Å³ per formula unit, formation energy -0.904 eV/atom

### Pb3Sb
Space group P-6m2 (No. 187), 4 atoms in the conventional cell
Cell: a = 3.409 Å, c = 11.403 Å
Sb ×1 at 0.6667 0.3333 0.0000; neighbours 6 Pb at 3.42 Å
Pb ×1 at 0.6667 0.3333 0.5000; neighbours 12 Pb at 3.41–3.51 Å
Pb ×2 at 0.3333 0.6667 0.2452; neighbours 9 Pb at 3.41–3.51 Å, 3 Sb at 3.42 Å
Volume 114.8 Å³ per formula unit, formation energy 0.082 eV/atom